Relaxed crystal structures (calculated, from a machine-learned potential, ±0.05 eV/atom)

MgNi4S8
Space group R-3m (No. 166), 39 atoms in the conventional cell
Cell: a = 6.791 Å, c = 16.869 Å
Mg ×3 at 0.6667 0.3333 0.3333; neighbours 6 S at 2.48 Å
Ni ×3 at 0.3333 0.6667 0.1667; neighbours 6 S at 2.36 Å
Ni ×9 at 0.6667 0.8333 0.3333; neighbours 6 S at 2.28 Å
S ×18 at 0.1802 0.8198 0.0759; neighbours 3 Ni at 2.28–2.36 Å, 1 Mg at 2.48 Å
S ×6 at 0.0000 0.0000 0.2640; neighbours 3 Ni at 2.28 Å
Volume 224.5 Å³ per formula unit, formation energy −0.469 eV/atom
Same arrangement of atoms: MgTi4O8, CaCo4S8, ZnMn4S8, CaTi4S8

---

Tm2Ir3Al9
Space group Cmcm (No. 63), 56 atoms in the conventional cell
Cell: a = 12.900 Å, b = 7.521 Å, c = 9.352 Å
Tm ×8 at 0.1622 0.1661 0.2500; neighbours 11 Al at 3.00–3.12 Å, 6 Ir at 3.38–3.43 Å, 3 Tm at 4.18–4.39 Å
Al ×4 at 0.0000 0.8718 0.2500; neighbours 2 Ir at 2.53 Å, 6 Al at 2.73 Å, 2 Tm at 3.05 Å
Al ×16 at 0.8326 0.8319 0.4255; neighbours 3 Ir at 2.52–2.60 Å, 5 Al at 2.73–2.89 Å, 3 Tm at 3.00–3.04 Å
Al ×8 at 0.0000 0.6670 0.9471; neighbours 3 Ir at 2.55–2.60 Å, 5 Al at 2.70–2.83 Å, 2 Tm at 3.06 Å
Al ×8 at 0.8949 0.5553 0.2500; neighbours 2 Ir at 2.53 Å, 6 Al at 2.71–2.83 Å, 2 Tm at 3.02–3.12 Å
Ir ×8 at 0.1720 0.5000 0.5000; neighbours 8 Al at 2.52–2.60 Å, 4 Tm at 3.41–3.43 Å
Ir ×4 at 0.5000 0.5000 0.5000; neighbours 8 Al at 2.53–2.60 Å, 4 Tm at 3.38 Å
Volume 226.8 Å³ per formula unit, formation energy −0.880 eV/atom

---

SrCaWP2O8
Space group P-1 (No. 2), 26 atoms in the conventional cell
Cell: a = 6.055 Å, b = 6.481 Å, c = 9.379 Å, α = 106.03 °, β = 108.65 °, γ = 93.84 °
Sr ×2 at 0.3237 0.7942 0.0806; neighbours 10 O at 2.44–3.28 Å
Ca ×2 at 0.0246 0.4175 0.6744; neighbours 7 O at 2.38–2.50 Å
P ×2 at 0.3700 0.3915 0.2221; neighbours 4 O at 1.53–1.56 Å
P ×2 at 0.8724 0.0240 0.2785; neighbours 4 O at 1.49–1.57 Å
W ×2 at 0.6146 0.8766 0.5213; neighbours 5 O at 2.08–2.72 Å, 1 W at 2.22 Å
O ×2 at 0.8864 0.6240 0.8855; neighbours 1 P at 1.54 Å, 1 Ca at 2.48 Å, 2 Sr at 2.64–3.06 Å
O ×2 at 0.5529 0.4438 0.1511; neighbours 1 P at 1.53 Å, 1 Ca at 2.50 Å, 2 Sr at 2.65–2.86 Å
O ×2 at 0.5860 0.8105 0.7243; neighbours 1 P at 1.54 Å, 1 W at 2.12 Å, 1 Sr at 2.61 Å
O ×2 at 0.9049 0.0883 0.7163; neighbours 1 P at 1.57 Å, 1 W at 2.13 Å, 1 Ca at 2.38 Å, 1 Sr at 2.67 Å
O ×2 at 0.0413 0.7434 0.6039; neighbours 1 P at 1.54 Å, 2 Ca at 2.39–2.41 Å, 1 W at 2.72 Å
O ×2 at 0.2702 0.9908 0.8878; neighbours 1 P at 1.49 Å, 2 Sr at 2.44–2.63 Å
O ×2 at 0.3920 0.5865 0.3706; neighbours 1 P at 1.56 Å, 1 W at 2.08 Å, 1 Ca at 2.42 Å, 1 Sr at 3.28 Å
O ×2 at 0.7337 0.8717 0.3343; neighbours 1 P at 1.55 Å, 1 W at 2.09 Å, 1 Ca at 2.45 Å, 1 Sr at 2.73 Å
Volume 165.1 Å³ per formula unit, formation energy −2.740 eV/atom

---

Mg6WBO8
Space group Pm (No. 6), 16 atoms in the conventional cell
Cell: a = 4.183 Å, b = 8.988 Å, c = 4.195 Å, β = 92.49 °
Mg ×1 at 0.0269 0.0000 0.0281; neighbours 6 O at 2.09–2.31 Å
Mg ×1 at 0.5264 0.0000 0.5279; neighbours 6 O at 1.97–2.10 Å
Mg ×2 at 0.0244 0.2395 0.5265; neighbours 5 O at 2.09–2.15 Å
Mg ×2 at 0.5252 0.2386 0.0261; neighbours 5 O at 2.09–2.14 Å
B ×1 at 0.4407 0.5000 0.4324; neighbours 2 O at 1.41 Å, 1 W at 2.09 Å
W ×1 at 0.0775 0.5000 0.0733; neighbours 4 O at 1.90–2.20 Å, 1 B at 2.09 Å
O ×2 at 0.0240 0.2573 0.0251; neighbours 5 Mg at 2.09–2.31 Å, 1 W at 2.20 Å
O ×2 at 0.5272 0.2195 0.5288; neighbours 5 Mg at 1.97–2.12 Å
O ×1 at 0.7766 0.5000 0.4047; neighbours 1 B at 1.41 Å, 1 W at 1.92 Å
O ×1 at 0.0267 0.0000 0.5283; neighbours 6 Mg at 2.09–2.15 Å
O ×1 at 0.3967 0.5000 0.7640; neighbours 1 B at 1.41 Å, 1 W at 1.90 Å
O ×1 at 0.5270 0.0000 0.0282; neighbours 6 Mg at 2.09–2.14 Å
Volume 157.5 Å³ per formula unit, formation energy −2.447 eV/atom

* * *

Relaxed crystal structures (±5 kJ/mol per atom)

### K2Mo6H2Cl14O
Space group Cc (No. 9), 100 atoms in the conventional cell
Cell: a = 18.890 Å, b = 14.803 Å, c = 8.964 Å, β = 115.39 °
K ×4 at 0.4983 0.0550 0.2531
K ×4 at 0.4996 0.4599 0.0183
Mo ×4 at 0.1921 0.1451 0.4487
Mo ×4 at 0.8052 0.8553 0.5595
Mo ×4 at 0.3295 0.1907 0.6706
Mo ×4 at 0.6678 0.8097 0.3365
Mo ×4 at 0.7055 0.7788 0.6473
Mo ×4 at 0.2917 0.2220 0.3601
H ×4 at 0.5438 0.7179 0.7618
H ×4 at 0.4546 0.7132 0.7039
Cl ×4 at 0.6587 0.6798 0.1573
Cl ×4 at 0.3382 0.3198 0.8511
Cl ×4 at 0.2309 0.1219 0.7458
Cl ×4 at 0.7665 0.8791 0.2632
Cl ×4 at 0.3122 0.0671 0.4732
Cl ×4 at 0.6850 0.9335 0.5334
Cl ×4 at 0.5778 0.7328 0.4308
Cl ×4 at 0.4193 0.2683 0.5767
Cl ×4 at 0.1168 0.0052 0.3762
Cl ×4 at 0.8821 0.9936 0.6464
Cl ×4 at 0.4368 0.1073 0.8863
Cl ×4 at 0.5602 0.8926 0.1202
Cl ×4 at 0.3521 0.1828 0.1763
Cl ×4 at 0.6470 0.8200 0.8334
O ×4 at 0.4992 0.6778 0.7126
Volume 566.1 Å³ per formula unit, formation energy -3101 kJ/mol

---

### Li4Mn3Cr2SnP6O24
Space group P1 (No. 1), 40 atoms in the conventional cell
Cell: a = 8.291 Å, b = 8.498 Å, c = 8.608 Å, α = 116.66 °, β = 93.57 °, γ = 117.05 °
Li ×1 at 0.8505 0.0919 0.3686
Li ×1 at 0.1412 0.9015 0.6122
Li ×1 at 0.7253 0.4688 0.8908
Li ×1 at 0.4230 0.3069 0.3285
Mn ×1 at 0.8418 0.2975 0.1451
Mn ×1 at 0.6346 0.6813 0.3264
Mn ×1 at 0.3633 0.3381 0.6865
Cr ×1 at 0.0020 0.0142 0.9980
Cr ×1 at 0.4950 0.9897 0.4887
Sn ×1 at 0.1563 0.7035 0.8498
P ×1 at 0.4211 0.1966 0.9756
P ×1 at 0.0286 0.7856 0.2306
P ×1 at 0.7432 0.4334 0.5293
P ×1 at 0.2610 0.5514 0.4623
P ×1 at 0.9674 0.2009 0.7497
P ×1 at 0.5826 0.7972 0.0375
O ×1 at 0.7086 0.5600 0.4672
O ×1 at 0.4021 0.3728 0.1124
O ×1 at 0.1203 0.4119 0.2696
O ×1 at 0.9058 0.8697 0.3060
O ×1 at 0.1836 0.6649 0.6049
O ×1 at 0.4497 0.7291 0.4788
O ×1 at 0.9158 0.1457 0.8933
O ×1 at 0.7868 0.1012 0.5936
O ×1 at 0.5505 0.1750 0.0832
O ×1 at 0.5532 0.8285 0.2194
O ×1 at 0.2079 0.9878 0.8844
O ×1 at 0.9007 0.5479 0.1095
O ×1 at 0.0850 0.4423 0.8422
O ×1 at 0.7806 0.9888 0.0872
O ×1 at 0.4725 0.2056 0.8108
O ×1 at 0.4241 0.7819 0.9188
O ×1 at 0.2024 0.8707 0.3864
O ×1 at 0.1048 0.8642 0.0963
O ×1 at 0.5460 0.2700 0.5224
O ×1 at 0.8261 0.3199 0.4119
O ×1 at 0.1002 0.1294 0.6763
O ×1 at 0.8711 0.5806 0.7393
O ×1 at 0.5858 0.6015 0.9230
O ×1 at 0.3027 0.4153 0.5067
Volume 454.9 Å³ per formula unit, formation energy -9354 kJ/mol